## Crystal structure (calculated, from a machine-learned potential, ±0.7 kcal/mol per atom)

Tl8Nb8O25
Space group P1 (No. 1), 41 atoms in the conventional cell
Cell: a = 7.532 Å, b = 7.541 Å, c = 12.913 Å, α = 73.06 °, β = 74.31 °, γ = 60.22 °
Nb ×1 at 0.9857 0.5032 0.0075; neighbours 6 O at 1.87–2.12 Å
Nb ×1 at 0.9719 0.0133 0.5064; neighbours 6 O at 1.87–2.23 Å
Nb ×1 at 0.4878 0.5026 0.0006; neighbours 6 O at 1.86–2.15 Å
Nb ×1 at 0.4855 0.5206 0.5006; neighbours 6 O at 1.86–2.10 Å
Nb ×1 at 0.9993 0.0074 0.0054; neighbours 6 O at 1.86–2.12 Å
Nb ×1 at 0.2426 0.7449 0.7593; neighbours 6 O at 1.87–2.11 Å
Nb ×1 at 0.4751 0.0132 0.5069; neighbours 6 O at 1.88–2.11 Å
Nb ×1 at 0.7296 0.2592 0.2597; neighbours 6 O at 1.86–2.28 Å
Tl ×1 at 0.7378 0.2170 0.7630; neighbours 6 O at 2.69–2.95 Å
Tl ×1 at 0.7622 0.7475 0.2545; neighbours 7 O at 2.43–2.87 Å
Tl ×1 at 0.2408 0.2945 0.2507; neighbours 7 O at 2.57–2.85 Å
Tl ×1 at 0.5036 0.9993 0.9879; neighbours 7 O at 2.37–2.87 Å
Tl ×1 at 0.7785 0.6798 0.7437; neighbours 6 O at 2.63–2.99 Å
Tl ×1 at 0.9955 0.5071 0.4919; neighbours 6 O at 2.72–2.81 Å
Tl ×1 at 0.2621 0.2328 0.7567; neighbours 6 O at 2.70–2.85 Å
Tl ×1 at 0.2192 0.8451 0.2604; neighbours 6 O at 2.06–3.03 Å
O ×1 at 0.1024 0.5904 0.8421; neighbours 2 Nb at 1.87–2.12 Å, 2 Tl at 2.75–2.78 Å
O ×1 at 0.1039 0.9568 0.8462; neighbours 2 Nb at 1.91–2.07 Å, 2 Tl at 2.72–2.76 Å
O ×1 at 0.7361 0.2027 0.9741; neighbours 2 Nb at 1.86–2.15 Å, 2 Tl at 2.69–2.79 Å
O ×1 at 0.0390 0.9020 0.6519; neighbours 2 Nb at 1.91–2.02 Å, 2 Tl at 2.78–2.99 Å
O ×1 at 0.2176 0.0867 0.4724; neighbours 2 Nb at 1.88–2.09 Å, 2 Tl at 2.81–2.84 Å
O ×1 at 0.7324 0.5793 0.9613; neighbours 2 Nb at 1.91–2.09 Å, 2 Tl at 2.66–2.83 Å
O ×1 at 0.9230 0.7687 0.0302; neighbours 2 Nb at 1.91–2.07 Å, 2 Tl at 2.81–2.87 Å
O ×1 at 0.4782 0.5769 0.8397; neighbours 2 Nb at 1.96–2.00 Å, 2 Tl at 2.63–2.72 Å
O ×1 at 0.7700 0.2848 0.5271; neighbours 2 Nb at 1.89–2.03 Å, 2 Tl at 2.81–2.90 Å
O ×1 at 0.4373 0.9479 0.1815; neighbours 4 Tl at 2.06–2.57 Å
O ×1 at 0.5997 0.0925 0.3450; neighbours 2 Nb at 1.89–2.09 Å, 2 Tl at 2.73–2.78 Å
O ×1 at 0.4061 0.2811 0.5268; neighbours 2 Nb at 1.90–2.08 Å, 2 Tl at 2.78–2.85 Å
O ×1 at 0.3891 0.5418 0.6476; neighbours 2 Nb at 1.86–2.10 Å, 2 Tl at 2.81–2.95 Å
O ×1 at 0.5839 0.4745 0.3381; neighbours 2 Nb at 1.86–2.10 Å, 2 Tl at 2.81–2.93 Å
O ×1 at 0.5586 0.3809 0.1486; neighbours 2 Nb at 1.90–1.96 Å, 1 Tl at 2.69 Å
O ×1 at 0.0985 0.2090 0.9709; neighbours 2 Nb at 1.90–2.09 Å, 2 Tl at 2.69 Å
O ×1 at 0.4151 0.8983 0.6574; neighbours 2 Nb at 1.91–2.11 Å, 2 Tl at 2.74 Å
O ×1 at 0.2142 0.7275 0.4418; neighbours 2 Nb at 2.04–2.23 Å, 2 Tl at 2.25–2.72 Å
O ×1 at 0.5810 0.7203 0.4702; neighbours 2 Nb at 1.88–2.10 Å, 2 Tl at 2.75–2.76 Å
O ×1 at 0.2911 0.4017 0.0263; neighbours 2 Nb at 1.90–2.09 Å, 2 Tl at 2.75–2.76 Å
O ×1 at 0.7816 0.9092 0.5290; neighbours 2 Nb at 1.87–2.11 Å, 2 Tl at 2.76–2.81 Å
O ×1 at 0.9696 0.1078 0.3433; neighbours 2 Nb at 2.01 Å, 2 Tl at 2.25–2.85 Å
O ×1 at 0.2991 0.7658 0.0315; neighbours 2 Nb at 1.86–2.12 Å, 2 Tl at 2.73–3.03 Å
O ×1 at 0.9530 0.9967 0.1666; neighbours 2 Nb at 2.00–2.28 Å, 2 Tl at 2.24–2.73 Å
O ×1 at 0.9089 0.3983 0.1530; neighbours 2 Nb at 1.87–2.09 Å, 2 Tl at 2.76–2.87 Å
Volume 602.0 Å³ per formula unit, formation energy -2084 kcal/mol